# Mixtures of solids and their lowest-energy products at 0 K (computed)

WO3 + HgO → HgWO4   -32 ± 10 kJ/mol
Ag2Se + 2 Rb → 2 Ag + Rb2Se   -320 ± 18 kJ/mol
La2Te3 + Tb2Te3: no products of lower energy found
35 ReO2 + 28 V → 25 Re + 6 V3O5 + 10 VReO4   -7984 ± 80 kJ/mol

* * *

BaS + Ce2S3: no products of lower energy found

ThO2 + SnO2: no products of lower energy found

Yb2O3 + Tl: no products of lower energy found

* * *

YF3 + BeF2: no products of lower energy found
TmCl3 + PmCl3: no products of lower energy found
PmCl3 + Os: no products of lower energy found
FeCl2 + Ir: no products of lower energy found
YBr3 + Nb: no products of lower energy found
GdN + Li: no products of lower energy found